Relaxed crystal structures (computed, ±0.05 eV/atom)

### NaMgCu2O3
Space group P1 (No. 1), 7 atoms in the conventional cell
Cell: a = 3.128 Å, b = 5.238 Å, c = 5.647 Å, α = 111.31 °, β = 105.40 °, γ = 90.78 °
Na ×1; neighbours 5 O at 2.30–2.42 Å
Mg ×1; neighbours 5 O at 2.01–2.16 Å
Cu ×1; neighbours 4 O at 1.82–2.21 Å
Cu ×1; neighbours 2 O at 1.84–1.86 Å
O ×1; neighbours 1 Cu at 1.82 Å, 2 Mg at 2.01 Å, 1 Na at 2.30 Å
O ×1; neighbours 2 Cu at 1.86–1.93 Å, 2 Mg at 2.15 Å, 2 Na at 2.40–2.42 Å
O ×1; neighbours 3 Cu at 1.84–2.21 Å, 1 Mg at 2.02 Å, 2 Na at 2.41 Å
Volume 82.5 Å³ per formula unit, formation energy -1.446 eV/atom

### Na9MgNb5Si9O36
Space group P1 (No. 1), 120 atoms in the conventional cell
Cell: a = 8.898 Å, b = 12.715 Å, c = 15.434 Å, α = 65.69 °, β = 73.47 °, γ = 89.76 °
Na: neighbours 6 to 9 O at 2.24–3.04 Å
Mg: neighbours 6 O at 2.00–2.17 Å
Nb: neighbours 6 O at 1.86–2.09 Å
Si: neighbours 4 O at 1.56–1.68 Å
O: neighbours 1 Si at 1.56–1.68 Å, 0 to 1 Nb at 1.86–2.09 Å, 0 to 3 Na at 2.24–3.04 Å, 0 to 1 Mg at 2.00–2.17 Å
Volume 756.4 Å³ per formula unit, formation energy -2.859 eV/atom

### NdZn2
Space group Imma (No. 74), 12 atoms in the conventional cell
Cell: a = 4.570 Å, b = 7.371 Å, c = 7.476 Å
Nd ×4; neighbours 12 Zn at 3.10–3.34 Å, 8 Nd at 3.74–4.92 Å
Zn ×8; neighbours 4 Zn at 2.60–2.85 Å, 6 Nd at 3.10–3.34 Å
Volume 63.0 Å³ per formula unit, formation energy -0.379 eV/atom

### Mg2Si
Space group P2_1 (No. 4), 12 atoms in the conventional cell
Cell: a = 6.056 Å, b = 5.832 Å, c = 7.264 Å, β = 107.08 °
Mg ×2; neighbours 3 Si at 2.69–2.99 Å, 8 Mg at 3.09–3.50 Å
Mg ×2; neighbours 3 Si at 2.76–2.84 Å, 7 Mg at 3.05–3.27 Å
Mg ×2; neighbours 4 Si at 2.70–2.79 Å, 6 Mg at 3.05–3.27 Å
Mg ×2; neighbours 4 Si at 2.70–2.90 Å, 7 Mg at 3.05–3.50 Å
Si ×2; neighbours 1 Si at 2.53 Å, 8 Mg at 2.78–2.99 Å
Si ×2; neighbours 1 Si at 2.53 Å, 6 Mg at 2.69–2.78 Å
Volume 61.3 Å³ per formula unit, formation energy 0.029 eV/atom

### RbZn2P3O14
Space group P2_12_12_1 (No. 19), 80 atoms in the conventional cell
Cell: a = 8.797 Å, b = 9.875 Å, c = 14.569 Å
Rb ×4; neighbours 11 O at 2.97–3.68 Å
Zn ×4; neighbours 4 O at 1.90–1.98 Å
Zn ×4; neighbours 4 O at 1.93–1.96 Å
P ×4; neighbours 4 O at 1.46–1.88 Å
P ×4; neighbours 4 O at 1.52–1.58 Å
P ×4; neighbours 4 O at 1.47–1.77 Å
O ×4; neighbours 1 P at 1.52 Å, 1 Zn at 1.90 Å
O ×4; neighbours 1 P at 1.49 Å, 1 Zn at 1.94 Å, 1 Rb at 3.61 Å
O ×4; neighbours 1 P at 1.49 Å, 1 Zn at 1.93 Å, 1 Rb at 3.12 Å
O ×4; neighbours 1 P at 1.51 Å, 1 Zn at 1.96 Å, 1 Rb at 3.00 Å
O ×4; neighbours 1 O at 1.21 Å, 1 Rb at 3.20 Å
O ×4; neighbours 1 O at 1.21 Å
O ×4; neighbours 1 P at 1.52 Å, 1 Zn at 1.96 Å, 1 Rb at 2.97 Å
O ×4; neighbours 1 P at 1.52 Å, 1 Zn at 1.96 Å, 1 Rb at 3.49 Å
O ×4; neighbours 1 P at 1.47 Å, 1 Zn at 1.93 Å
O ×4; neighbours 1 O at 1.32 Å, 1 P at 1.88 Å, 1 Rb at 3.68 Å
O ×4; neighbours 1 P at 1.46 Å, 2 Rb at 2.98–3.35 Å
O ×4; neighbours 1 P at 1.58 Å, 1 Rb at 3.19 Å
O ×4; neighbours 1 P at 1.50 Å, 1 Zn at 1.98 Å, 1 Rb at 3.14 Å
O ×4; neighbours 1 O at 1.32 Å, 1 P at 1.77 Å
Volume 316.4 Å³ per formula unit, formation energy -1.700 eV/atom

### Pb3S2O12
Space group P2_12_12_1 (No. 19), 68 atoms in the conventional cell
Cell: a = 6.875 Å, b = 8.438 Å, c = 15.679 Å
Pb ×4; neighbours 10 O at 2.51–3.09 Å
Pb ×4; neighbours 10 O at 2.48–3.05 Å
Pb ×4; neighbours 11 O at 2.48–2.99 Å
S ×4; neighbours 4 O at 1.46–1.49 Å
S ×4; neighbours 4 O at 1.46–1.49 Å
O ×4; neighbours 3 Pb at 2.48–2.97 Å
O ×4; neighbours 1 S at 1.49 Å, 3 Pb at 2.58–2.82 Å
O ×4; neighbours 1 S at 1.49 Å, 3 Pb at 2.58–2.85 Å
O ×4; neighbours 1 S at 1.48 Å, 3 Pb at 2.51–2.88 Å
O ×4; neighbours 1 S at 1.48 Å, 3 Pb at 2.60–3.05 Å
O ×4; neighbours 3 Pb at 2.54–2.86 Å
O ×4; neighbours 3 Pb at 2.76–3.09 Å
O ×4; neighbours 1 S at 1.47 Å, 2 Pb at 2.48–2.88 Å
O ×4; neighbours 1 S at 1.48 Å, 3 Pb at 2.58–2.99 Å
O ×4; neighbours 1 Pb at 2.98 Å
O ×4; neighbours 1 S at 1.46 Å, 2 Pb at 2.56–2.83 Å
O ×4; neighbours 1 S at 1.46 Å, 2 Pb at 2.57–2.97 Å
Volume 227.4 Å³ per formula unit, formation energy -0.863 eV/atom

### KSiO3
Space group Cmce (No. 64), 80 atoms in the conventional cell
Cell: a = 11.710 Å, b = 10.034 Å, c = 10.777 Å
K ×8; neighbours 8 O at 2.74–3.38 Å
K ×8; neighbours 8 O at 2.62–3.04 Å
Si ×8; neighbours 4 O at 1.58–1.64 Å
Si ×8; neighbours 4 O at 1.60–1.64 Å
O ×8; neighbours 1 Si at 1.62 Å, 2 K at 2.62–2.77 Å
O ×16; neighbours 2 Si at 1.64 Å, 2 K at 2.89–3.04 Å
O ×8; neighbours 1 Si at 1.58 Å, 4 K at 2.85–3.13 Å
O ×16; neighbours 1 Si at 1.60 Å, 3 K at 2.65–3.38 Å
Volume 79.1 Å³ per formula unit, formation energy -2.268 eV/atom

### TmH2
Space group Fm-3m (No. 225), 12 atoms in the conventional cell
Cell: a = 5.036 Å
Tm ×4; neighbours 8 H at 2.18 Å
H ×8; neighbours 4 Tm at 2.18 Å
Volume 31.9 Å³ per formula unit, formation energy -0.758 eV/atom
Same arrangement of atoms: SmH2, ScH2, PuH2, Li2Se

---

Relaxed crystal structure

LaTmTl2
Space group Fm-3m (No. 225), 16 atoms in the conventional cell
Cell: a = 7.654 Å
La ×4 at 0.0000 0.0000 0.0000; neighbours 8 Tl at 3.31 Å, 6 Tm at 3.83 Å
Tm ×4 at 0.0000 0.5000 0.0000; neighbours 8 Tl at 3.31 Å, 6 La at 3.83 Å
Tl ×8 at 0.7500 0.2500 0.2500; neighbours 4 Tm at 3.31 Å, 4 La at 3.31 Å
Volume 112.1 Å³ per formula unit, formation energy −0.512 eV/atom
Same arrangement of atoms: DyAu2In, SmLuIn2, Be2IrCu, SmLuZn2